# Relaxed crystal structures (calculated, ±0.03 eV per atom)

CuNb2S4
Space group Pnma (No. 62), 28 atoms in the conventional cell
Cell: a = 11.401 Å, b = 3.329 Å, c = 12.839 Å
Nb ×4 at 0.5747 0.7500 0.5773; neighbours 6 S at 2.44–2.72 Å
Nb ×4 at 0.5399 0.7500 0.0951; neighbours 6 S at 2.38–2.61 Å
Cu ×4 at 0.6659 0.7500 0.2816; neighbours 5 S at 2.39–2.72 Å
S ×4 at 0.8623 0.7500 0.9472; neighbours 3 Nb at 2.44–2.46 Å, 2 Cu at 2.72 Å
S ×4 at 0.7994 0.7500 0.6493; neighbours 2 Cu at 2.41 Å, 3 Nb at 2.57–2.72 Å
S ×4 at 0.6142 0.7500 0.9215; neighbours 3 Nb at 2.38–2.43 Å
S ×4 at 0.4566 0.7500 0.2842; neighbours 1 Cu at 2.39 Å, 3 Nb at 2.46–2.61 Å
Volume 121.8 Å³ per formula unit, formation energy -6.08 eV per formula unit

---

Cu2Nb3S6
Space group P3m1 (No. 156), 22 atoms in the conventional cell
Cell: a = 3.336 Å, c = 38.868 Å
Nb ×1 at 0.3333 0.6667 0.0823; neighbours 6 S at 2.46–2.50 Å
Nb ×1 at 0.3333 0.6667 0.4333; neighbours 6 S at 2.47–2.49 Å
Nb ×1 at 0.3333 0.6667 0.7581; neighbours 6 S at 2.46–2.50 Å
Nb ×1 at 0.0000 0.0000 0.2356; neighbours 6 S at 2.47–2.49 Å
Nb ×1 at 0.0000 0.0000 0.5862; neighbours 6 S at 2.45–2.48 Å
Nb ×1 at 0.0000 0.0000 0.9104; neighbours 6 S at 2.45–2.48 Å
Cu ×1 at 0.3333 0.6667 0.0070; neighbours 4 S at 2.19–2.34 Å
Cu ×1 at 0.3333 0.6667 0.3567; neighbours 3 S at 2.38 Å
Cu ×1 at 0.3333 0.6667 0.6828; neighbours 4 S at 2.19–2.34 Å
Cu ×1 at 0.0000 0.0000 0.3123; neighbours 3 S at 2.38 Å
S ×1 at 0.3333 0.6667 0.1959; neighbours 3 Nb at 2.47 Å
S ×1 at 0.3333 0.6667 0.5471; neighbours 3 Nb at 2.45 Å
S ×1 at 0.3333 0.6667 0.8713; neighbours 3 Nb at 2.45 Å
S ×1 at 0.0000 0.0000 0.1216; neighbours 3 Nb at 2.46 Å
S ×1 at 0.0000 0.0000 0.4731; neighbours 3 Nb at 2.47 Å
S ×1 at 0.0000 0.0000 0.7974; neighbours 3 Nb at 2.46 Å
S ×1 at 0.0000 0.0000 0.0412; neighbours 3 Cu at 2.34 Å, 3 Nb at 2.50 Å
S ×1 at 0.0000 0.0000 0.3926; neighbours 3 Cu at 2.38 Å, 3 Nb at 2.49 Å
S ×1 at 0.0000 0.0000 0.7170; neighbours 3 Cu at 2.34 Å, 3 Nb at 2.50 Å
S ×1 at 0.3333 0.6667 0.2764; neighbours 3 Cu at 2.38 Å, 3 Nb at 2.49 Å
S ×1 at 0.3333 0.6667 0.6264; neighbours 1 Cu at 2.19 Å, 3 Nb at 2.48 Å
S ×1 at 0.3333 0.6667 0.9506; neighbours 1 Cu at 2.19 Å, 3 Nb at 2.48 Å
Volume 187.3 Å³ per formula unit, formation energy -10.87 eV per formula unit
Same arrangement of atoms: Cu2Ta3S6

---

CuNb2S4
Space group P2_1/c (No. 14), 28 atoms in the conventional cell
Cell: a = 3.345 Å, b = 10.021 Å, c = 13.825 Å, β = 103.79 °
Nb ×4 at 0.6526 0.1434 0.4013; neighbours 8 S at 2.51–2.86 Å
Nb ×4 at 0.8351 0.4837 0.5873; neighbours 6 S at 2.49–2.62 Å, 1 Nb at 2.90 Å
Cu ×4 at 0.6499 0.2907 0.1733; neighbours 4 S at 2.25–2.47 Å
S ×4 at 0.5777 0.3758 0.3240; neighbours 1 Cu at 2.32 Å, 3 Nb at 2.49–2.55 Å
S ×4 at 0.0162 0.3743 0.7627; neighbours 1 Cu at 2.25 Å, 3 Nb at 2.51–2.60 Å
S ×4 at 0.8303 0.0471 0.5787; neighbours 1 Cu at 2.26 Å, 3 Nb at 2.55–2.57 Å
S ×4 at 0.2532 0.1896 0.0170; neighbours 1 Cu at 2.47 Å, 5 Nb at 2.49–2.86 Å
Volume 112.5 Å³ per formula unit, formation energy -5.62 eV per formula unit

---

Cu5Nb24S40
Space group Cm (No. 8), 138 atoms in the conventional cell
Cell: a = 25.779 Å, b = 3.312 Å, c = 28.737 Å, β = 94.55 °
Nb: neighbours 6 S at 2.44–2.58 Å
Cu: neighbours 4 S at 2.15–2.41 Å
S: neighbours 0 to 3 Cu at 2.15–2.41 Å, 3 to 6 Nb at 2.44–2.58 Å
Volume 1223.0 Å³ per formula unit, formation energy -80.36 eV per formula unit

---

CuNb2S4
Space group P-3m1 (No. 164), 7 atoms in the conventional cell
Cell: a = 3.553 Å, c = 12.560 Å
Nb ×2 at 0.3333 0.6667 0.2846; neighbours 4 S at 2.26–2.40 Å
Cu ×1 at 0.0000 0.0000 0.0000; neighbours 6 S at 2.43 Å
S ×2 at 0.3333 0.6667 0.1043; neighbours 1 Nb at 2.26 Å, 3 Cu at 2.43 Å
S ×2 at 0.3333 0.6667 0.6168; neighbours 3 Nb at 2.40 Å
Volume 137.3 Å³ per formula unit, formation energy -3.77 eV per formula unit
Same arrangement of atoms: MnNb2S4

---

CuNb2S4
Space group P3m1 (No. 156), 7 atoms in the conventional cell
Cell: a = 3.346 Å, c = 12.592 Å
Nb ×1 at 0.6667 0.3333 0.7652; neighbours 6 S at 2.46–2.50 Å
Nb ×1 at 0.3333 0.6667 0.2356; neighbours 6 S at 2.46–2.48 Å
Cu ×1 at 0.6667 0.3333 0.5336; neighbours 4 S at 2.20–2.34 Å
S ×1 at 0.6667 0.3333 0.3593; neighbours 1 Cu at 2.20 Å, 3 Nb at 2.48 Å
S ×1 at 0.3333 0.6667 0.6388; neighbours 3 Cu at 2.34 Å, 3 Nb at 2.50 Å
S ×1 at 0.3333 0.6667 0.8864; neighbours 3 Nb at 2.46 Å
S ×1 at 0.6667 0.3333 0.1152; neighbours 3 Nb at 2.46 Å
Volume 122.1 Å³ per formula unit, formation energy -7.55 eV per formula unit